Relaxed crystal structure (calculated, ±0.05 eV/atom)

CaMg14Hf
Space group Amm2 (No. 38), 32 atoms in the conventional cell
Cell: a = 10.269 Å, b = 6.750 Å, c = 10.884 Å
Ca ×2 at 0.0000 0.5000 0.8461
Hf ×2 at 0.0000 0.0000 0.8523
Mg ×2 at 0.5000 0.5000 0.8327
Mg ×2 at 0.5000 0.0000 0.8347
Mg ×4 at 0.0000 0.2495 0.5941
Mg ×4 at 0.5000 0.2447 0.5854
Mg ×8 at 0.2542 0.2584 0.4093
Mg ×4 at 0.2538 0.5000 0.6546
Mg ×4 at 0.2419 0.0000 0.6648
Volume 377.2 Å³ per formula unit, formation energy 0.069 eV/atom